Crystal structure (computed, ±0.05 eV per atom)

### Mg7Hf
Space group P-6m2 (No. 187), 8 atoms in the conventional cell
Cell: a = 6.389 Å, c = 5.034 Å
Hf ×1 at 0.6667 0.3333 0.5000; neighbours 12 Mg at 3.09–3.19 Å
Mg ×3 at 0.6704 0.8352 0.5000; neighbours 10 Mg at 3.13–3.23 Å, 2 Hf at 3.19 Å
Mg ×3 at 0.8292 0.6585 0.0000; neighbours 2 Hf at 3.09 Å, 10 Mg at 3.12–3.27 Å
Mg ×1 at 0.3333 0.6667 0.0000; neighbours 12 Mg at 3.13–3.19 Å
Volume 177.9 Å³ per formula unit, formation energy 0.76 eV per formula unit
Same arrangement of atoms: Mg7Bi, Mg7Ni, Mg7Ga